## Relaxed crystal structures (calculated, from a machine-learned potential, ±5 kJ/mol per atom)

Cs3Nb9Te4O32
Space group Cc (No. 9), 192 atoms in the conventional cell
Cell: a = 36.795 Å, b = 10.591 Å, c = 7.502 Å, β = 90.15 °
Cs ×4 at 0.0000 0.6298 0.2522; neighbours 18 O at 3.27–3.88 Å
Cs ×4 at 0.3977 0.3493 0.2615; neighbours 18 O at 3.08–4.06 Å
Cs ×4 at 0.1019 0.1491 0.7426; neighbours 18 O at 3.08–3.99 Å
Nb ×4 at 0.3015 0.4941 0.0194; neighbours 6 O at 1.82–2.11 Å
Nb ×4 at 0.1984 0.0065 0.9811; neighbours 6 O at 1.82–2.11 Å
Nb ×4 at 0.3496 0.2595 0.7494; neighbours 6 O at 1.82–2.12 Å
Nb ×4 at 0.1503 0.2403 0.2525; neighbours 6 O at 1.82–2.12 Å
Nb ×4 at 0.4054 0.0009 0.0149; neighbours 6 O at 1.82–2.25 Å
Nb ×4 at 0.0948 0.4939 0.9865; neighbours 6 O at 1.83–2.23 Å
Nb ×4 at 0.4523 0.2584 0.7593; neighbours 6 O at 1.85–2.11 Å
Nb ×4 at 0.0477 0.2427 0.2607; neighbours 6 O at 1.85–2.09 Å
Nb ×4 at 0.0002 0.0160 0.9802; neighbours 6 O at 1.82–2.16 Å
Te ×4 at 0.2497 0.2667 0.7486; neighbours 3 O at 1.89–1.91 Å
Te ×4 at 0.2503 0.2333 0.2516; neighbours 3 O at 1.89–1.91 Å
Te ×4 at 0.3162 0.9868 0.9707; neighbours 3 O at 1.84–1.95 Å
Te ×4 at 0.1838 0.5132 0.0284; neighbours 3 O at 1.84–1.96 Å
O ×4 at 0.2610 0.3764 0.9405; neighbours 1 Te at 1.89 Å, 1 Nb at 2.03 Å
O ×4 at 0.2606 0.6238 0.0563; neighbours 1 Te at 1.90 Å, 1 Nb at 2.06 Å
O ×4 at 0.2391 0.1236 0.0596; neighbours 1 Te at 1.90 Å, 1 Nb at 2.03 Å
O ×4 at 0.2393 0.8760 0.9439; neighbours 1 Te at 1.89 Å, 1 Nb at 2.06 Å
O ×4 at 0.2961 0.1857 0.7469; neighbours 1 Te at 1.91 Å, 1 Nb at 2.12 Å
O ×4 at 0.2039 0.3144 0.2528; neighbours 1 Te at 1.91 Å, 1 Nb at 2.12 Å
O ×4 at 0.3124 0.1068 0.2646; neighbours 1 Te at 1.84 Å, 1 Cs at 4.06 Å
O ×4 at 0.1875 0.3933 0.7347; neighbours 1 Te at 1.84 Å
O ×4 at 0.3556 0.1054 0.9218; neighbours 1 Te at 1.95 Å, 2 Nb at 2.09–2.25 Å, 1 Cs at 3.94 Å
O ×4 at 0.3566 0.8858 0.0595; neighbours 1 Te at 1.95 Å, 2 Nb at 2.11–2.20 Å, 1 Cs at 3.68 Å
O ×4 at 0.1441 0.3947 0.0768; neighbours 1 Te at 1.96 Å, 2 Nb at 2.11–2.20 Å, 1 Cs at 3.93 Å
O ×4 at 0.1436 0.6140 0.9390; neighbours 1 Te at 1.94 Å, 2 Nb at 2.10–2.23 Å, 1 Cs at 3.72 Å
O ×4 at 0.3003 0.5546 0.7514; neighbours 2 Nb at 1.82–2.11 Å, 1 Cs at 3.73 Å
O ×4 at 0.1997 0.9454 0.2489; neighbours 2 Nb at 1.82–2.11 Å, 1 Cs at 3.74 Å
O ×4 at 0.3367 0.3719 0.9369; neighbours 2 Nb at 1.90–1.93 Å, 2 Cs at 3.32–3.94 Å
O ×4 at 0.3364 0.6270 0.0628; neighbours 2 Nb at 1.91–1.93 Å, 2 Cs at 3.21–3.99 Å
O ×4 at 0.1634 0.1287 0.0634; neighbours 2 Nb at 1.91–1.93 Å, 2 Cs at 3.31–3.95 Å
O ×4 at 0.1634 0.8736 0.9377; neighbours 2 Nb at 1.90–1.94 Å, 2 Cs at 3.23–3.97 Å
O ×4 at 0.3978 0.2979 0.7489; neighbours 2 Nb at 1.82–2.05 Å, 3 Cs at 3.70–3.88 Å
O ×4 at 0.1022 0.2020 0.2514; neighbours 2 Nb at 1.82–2.05 Å, 3 Cs at 3.72–3.86 Å
O ×4 at 0.4005 0.9407 0.7458; neighbours 2 Nb at 1.85–2.12 Å, 2 Cs at 3.08–3.74 Å
O ×4 at 0.0993 0.5602 0.2536; neighbours 2 Nb at 1.85–2.13 Å, 2 Cs at 3.08–3.73 Å
O ×4 at 0.4366 0.1294 0.5584; neighbours 2 Nb at 1.82–2.11 Å, 3 Cs at 3.28–3.88 Å
O ×4 at 0.4369 0.8719 0.4349; neighbours 2 Nb at 1.88–1.99 Å, 3 Cs at 3.32–3.84 Å
O ×4 at 0.0633 0.3708 0.4419; neighbours 2 Nb at 1.87–2.00 Å, 3 Cs at 3.30–3.87 Å
O ×4 at 0.0635 0.6283 0.5653; neighbours 2 Nb at 1.83–2.09 Å, 3 Cs at 3.31–3.86 Å
O ×4 at 0.0000 0.6842 0.7512; neighbours 2 Nb at 1.92 Å, 3 Cs at 3.33–3.80 Å
O ×4 at 0.4623 0.3769 0.9333; neighbours 2 Nb at 1.85–2.06 Å, 3 Cs at 3.44–3.96 Å
O ×4 at 0.4621 0.6275 0.0630; neighbours 2 Nb at 1.94 Å, 2 Cs at 3.28–3.74 Å
O ×4 at 0.0380 0.1281 0.0641; neighbours 2 Nb at 1.93 Å, 3 Cs at 3.38–3.99 Å
O ×4 at 0.0379 0.8771 0.9343; neighbours 2 Nb at 1.85–2.05 Å, 3 Cs at 3.31–3.99 Å
O ×4 at 0.0002 0.9380 0.2464; neighbours 2 Nb at 1.82–2.16 Å, 3 Cs at 3.27–3.89 Å
Volume 730.9 Å³ per formula unit, formation energy -11193 kJ/mol

---

Pr2Ni2Al
Space group Immm (No. 71), 10 atoms in the conventional cell
Cell: a = 4.239 Å, b = 5.456 Å, c = 8.648 Å
Pr ×4 at 0.5000 0.0000 0.7010; neighbours 6 Ni at 2.95–3.04 Å, 4 Al at 3.23–3.34 Å, 7 Pr at 3.48–4.24 Å
Al ×2 at 0.0000 0.0000 0.0000; neighbours 4 Ni at 2.55 Å, 8 Pr at 3.23–3.34 Å
Ni ×4 at 0.5000 0.7404 0.0000; neighbours 2 Al at 2.55 Å, 2 Ni at 2.62–2.83 Å, 6 Pr at 2.95–3.04 Å
Volume 100.0 Å³ per formula unit, formation energy -223 kJ/mol

---

CaSmCrO4
Space group Cmc2_1 (No. 36), 28 atoms in the conventional cell
Cell: a = 5.294 Å, b = 11.708 Å, c = 5.502 Å
Ca ×4 at 0.5000 0.6046 0.5155; neighbours 8 O at 2.23–2.68 Å
Sm ×4 at 0.5000 0.8886 0.4822; neighbours 9 O at 2.24–3.23 Å
Cr ×4 at 0.0000 0.7508 0.4984; neighbours 6 O at 1.92–2.08 Å
O ×8 at 0.2506 0.7293 0.2500; neighbours 2 Cr at 1.92 Å, 2 Sm at 2.42–2.62 Å, 2 Ca at 2.45–2.68 Å
O ×4 at 0.0000 0.9171 0.4398; neighbours 1 Cr at 1.97 Å, 2 Ca at 2.23–2.35 Å, 2 Sm at 2.68 Å
O ×4 at 0.0000 0.5762 0.5641; neighbours 1 Cr at 2.08 Å, 3 Sm at 2.24–3.23 Å, 2 Ca at 2.68 Å
Volume 85.3 Å³ per formula unit, formation energy -2122 kJ/mol

---

Ba2GdGaTe5
Space group P-1 (No. 2), 18 atoms in the conventional cell
Cell: a = 7.754 Å, b = 9.167 Å, c = 9.992 Å, α = 103.34 °, β = 103.12 °, γ = 107.31 °
Ba ×2 at 0.3546 0.5150 0.7118; neighbours 8 Te at 3.45–3.82 Å, 1 Ga at 4.14 Å, 3 Ba at 4.56–5.22 Å, 3 Gd at 4.70–4.91 Å
Ba ×2 at 0.6407 0.9821 0.2927; neighbours 8 Te at 3.43–3.82 Å, 2 Ga at 4.02–4.10 Å, 3 Ba at 4.56–5.09 Å, 3 Gd at 4.70–5.10 Å
Gd ×2 at 0.9986 0.7329 0.9987; neighbours 6 Te at 3.03–3.20 Å, 2 Ga at 3.80 Å, 2 Gd at 4.28–4.88 Å, 6 Ba at 4.70–5.10 Å
Ga ×2 at 0.8083 0.8736 0.6875; neighbours 4 Te at 2.56–2.71 Å, 2 Gd at 3.80 Å, 3 Ba at 4.02–4.14 Å
Te ×2 at 0.4823 0.7404 0.4899; neighbours 1 Ga at 2.56 Å, 4 Ba at 3.43–3.47 Å
Te ×2 at 0.9859 0.6719 0.6776; neighbours 1 Ga at 2.61 Å, 1 Gd at 3.10 Å, 3 Ba at 3.50–3.82 Å
Te ×2 at 0.9866 0.1607 0.6801; neighbours 1 Ga at 2.61 Å, 1 Gd at 3.10 Å, 3 Ba at 3.49–3.82 Å
Te ×2 at 0.6939 0.4068 0.9415; neighbours 2 Gd at 3.03 Å, 3 Ba at 3.50–3.61 Å
Te ×2 at 0.7062 0.9098 0.9313; neighbours 1 Ga at 2.71 Å, 2 Gd at 3.20 Å, 3 Ba at 3.62–3.70 Å
Volume 312.8 Å³ per formula unit, formation energy -1331 kJ/mol

---

AlPS4
Space group I222 (No. 23), 12 atoms in the conventional cell
Cell: a = 5.654 Å, b = 5.721 Å, c = 9.022 Å
Al ×2 at 0.0000 0.5000 0.5000; neighbours 4 S at 2.25 Å
P ×2 at 0.5000 0.5000 0.5000; neighbours 4 S at 2.05 Å
S ×8 at 0.2769 0.7032 0.3758; neighbours 1 P at 2.05 Å, 1 Al at 2.25 Å
Volume 145.9 Å³ per formula unit, formation energy -416 kJ/mol

---

CeAgAs2
Space group P4/nmm (No. 129), 8 atoms in the conventional cell, origin choice 2
Cell: a = 4.042 Å, c = 10.345 Å
Ce ×2 at 0.2500 0.2500 0.7722; neighbours 8 As at 3.01–3.10 Å, 4 Ag at 3.47 Å, 4 Ce at 4.04 Å
Ag ×2 at 0.2500 0.7500 0.5000; neighbours 4 As at 2.74 Å, 4 Ag at 2.86 Å, 4 Ce at 3.47 Å
As ×2 at 0.2500 0.2500 0.3205; neighbours 4 Ag at 2.74 Å, 4 Ce at 3.01 Å
As ×2 at 0.2500 0.7500 0.0000; neighbours 4 Ce at 3.10 Å
Volume 84.5 Å³ per formula unit, formation energy -363 kJ/mol